Median bond lengths in relaxed crystals (computed, machine-learned potential)

| bond | neighbours | average length, median (Å) | average length, middle 80% (Å) | crystals | example |
| --- | --- | --- | --- | --- | --- |
| Nb–Cl | 5 | 2.52 | 2.50–2.54 | 24 | NbN2Cl5 |
| Nb–Cl | 6 | 2.37 | 2.35–2.41 | 27 | KNbCl6 |

---

Mixtures of solids and their lowest-energy products at 0 K

NbCl5 + FeCl3: no products of lower energy found

AcN + Zn3N2: no products of lower energy found

---

Reactions of solids, 0 K

NbCl5 + KCl = KNbCl6   -6 ± 1.3 kcal/mol
Cs2O + 3 La2O3 = 2 CsLa3O5   11 ± 7 kcal/mol
2 Li2O + 5 GeO2 = Li4Ge5O12   -61 ± 8 kcal/mol
SiO2 + Al2O3 = Al2SiO5   -1 ± 3 kcal/mol
ZrO2 + 3 N2O5 = ZrN6O17   -29 ± 19 kcal/mol
In2S3 + 3 Tb2S3 = 2 Tb3InS6   -4 ± 11 kcal/mol
PdO + 2 La2O3 = PdLa4O7   -9 ± 5 kcal/mol
2 PbO + CO2 = Pb2CO4   -18 ± 3 kcal/mol
Na2O + MnO = Na2MnO2   -4 ± 1.9 kcal/mol
SiF4 + 3 TlF = Tl3SiF7   -31 ± 1.8 kcal/mol

---

Mixtures of solids and their lowest-energy products at 0 K

2 NbCl5 + 5 Be -> 2 Nb + 5 BeCl2
Formation energies (kcal/mol): NbCl5 -193.54; Be 0.00; Nb 0.00; BeCl2 -119.70.
ΔE = 2×(0.00) + 5×(-119.70) − 2×(-193.54) − 5×(0.00) ≈ -211 ± 8 kcal/mol

CCl3 + Ga -> C + GaCl3
Formation energies (kcal/mol): CCl3 -26.4; Ga 0.0; C 0.0; GaCl3 -124.8.
ΔE = 1×(0.0) + 1×(-124.8) − 1×(-26.4) − 1×(0.0) ≈ -98 ± 2 kcal/mol

4 Tl2O + 3 Mn -> 8 Tl + Mn3O4
Formation energies (kcal/mol): Tl2O -39; Mn 0; Tl 0; Mn3O4 -339.
ΔE = 8×(0) + 1×(-339) − 4×(-39) − 3×(0) = -183 ± 7 kcal/mol

2 AuBr3 + 3 Be -> 2 Au + 3 BeBr2
Formation energies (kcal/mol): AuBr3 -9.4; Be 0.0; Au 0.0; BeBr2 -84.7.
ΔE = 2×(0.0) + 3×(-84.7) − 2×(-9.4) − 3×(0.0) ≈ -235 ± 5 kcal/mol